Crystal structures (computed, machine-learned potential, ±0.05 eV per atom)

### YbCeCu2
Space group Fm-3m (No. 225), 16 atoms in the conventional cell
Cell: a = 7.067 Å
Yb ×4 at 0.0000 0.0000 0.0000; neighbours 8 Cu at 3.06 Å, 6 Ce at 3.53 Å
Ce ×4 at 0.5000 0.5000 0.5000; neighbours 8 Cu at 3.06 Å, 6 Yb at 3.53 Å, 12 Ce at 5.00 Å
Cu ×8 at 0.7500 0.2500 0.2500; neighbours 4 Yb at 3.06 Å, 4 Ce at 3.06 Å
Volume 88.2 Å³ per formula unit, formation energy -0.58 eV per formula unit

### Ce2Cu5Zn2
Space group R-3m (No. 166), 54 atoms in the conventional cell
Cell: a = 5.252 Å, c = 37.944 Å
Ce ×6 at 0.0000 0.0000 0.0547; neighbours 12 Cu at 3.03–3.34 Å, 6 Zn at 3.35 Å, 2 Ce at 3.70–4.15 Å
Ce ×6 at 0.6667 0.3333 0.1811; neighbours 3 Zn at 3.08 Å, 9 Cu at 3.10–3.13 Å, 4 Ce at 3.22–3.70 Å
Zn ×9 at 0.1667 0.3333 0.3333; neighbours 4 Cu at 2.58–2.62 Å, 4 Zn at 2.63 Å, 4 Ce at 3.35 Å
Zn ×3 at 0.3333 0.6667 0.1667; neighbours 6 Cu at 2.65 Å, 6 Ce at 3.08 Å
Cu ×18 at 0.1679 0.3358 0.2243; neighbours 6 Cu at 2.52–2.65 Å, 1 Zn at 2.65 Å, 5 Ce at 3.10–3.34 Å
Cu ×6 at 0.6667 0.3333 0.0562; neighbours 6 Cu at 2.52–3.03 Å, 3 Zn at 2.62 Å, 3 Ce at 3.03 Å
Cu ×6 at 0.3333 0.6667 0.2783; neighbours 6 Cu at 2.54–3.03 Å, 3 Zn at 2.58 Å, 3 Ce at 3.03 Å
Volume 151.1 Å³ per formula unit, formation energy -1.81 eV per formula unit

### CeCu2Zn3
Space group P6/mmm (No. 191), 6 atoms in the conventional cell
Cell: a = 5.224 Å, c = 4.231 Å
Ce ×1 at 0.0000 0.0000 0.0000; neighbours 6 Cu at 3.02 Å, 12 Zn at 3.36 Å, 2 Ce at 4.23 Å
Zn ×3 at 0.0000 0.5000 0.5000; neighbours 4 Cu at 2.60 Å, 4 Zn at 2.61 Å, 4 Ce at 3.36 Å
Cu ×2 at 0.6667 0.3333 0.0000; neighbours 6 Zn at 2.60 Å, 3 Cu at 3.02 Å, 3 Ce at 3.02 Å
Volume 100.0 Å³ per formula unit, formation energy -1.87 eV per formula unit
Same arrangement of atoms: LaPd2Al3, ThMn2Co3, EuAg2Al3, NpPd2Al3

### Ce3Dy
Space group I4/mmm (No. 139), 8 atoms in the conventional cell
Cell: a = 5.033 Å, c = 10.111 Å
Ce ×4 at 0.5000 0.0000 0.7500; neighbours 14 Ce at 3.56–5.06 Å, 4 Dy at 3.57 Å
Ce ×2 at 0.5000 0.5000 0.0000; neighbours 4 Dy at 3.56 Å, 12 Ce at 3.57–5.03 Å
Dy ×2 at 0.5000 0.5000 0.5000; neighbours 12 Ce at 3.56 Å
Volume 128.1 Å³ per formula unit, formation energy 0.14 eV per formula unit
Same arrangement of atoms: Ac3Nb, Ce3Er

Crystal structure (±0.03 eV per atom)

### Ce2Dy2O7
Space group P-4m2 (No. 115), 11 atoms in the conventional cell
Cell: a = 3.804 Å, c = 10.759 Å
Ce ×2 at 0.5000 0.0000 0.3747; neighbours 8 O at 2.28–2.42 Å
Dy ×2 at 0.5000 0.0000 0.8597; neighbours 6 O at 2.16–2.43 Å
O ×1 at 0.5000 0.5000 0.0000; neighbours 4 Dy at 2.43 Å
O ×2 at 0.5000 0.5000 0.2581; neighbours 2 Ce at 2.28 Å, 2 Dy at 2.29 Å
O ×2 at 0.0000 0.0000 0.2356; neighbours 2 Dy at 2.16 Å, 2 Ce at 2.42 Å
O ×1 at 0.5000 0.5000 0.5000; neighbours 4 Ce at 2.33 Å
O ×1 at 0.0000 0.0000 0.5000; neighbours 4 Ce at 2.33 Å
Volume 155.7 Å³ per formula unit, formation energy -41.37 eV per formula unit
Same arrangement of atoms: Ce2Y2O7